## Relaxed crystal structures (computed, ±0.7 kcal/mol per atom)

### Na3AsF6
Space group Fm-3m (No. 225), 40 atoms in the conventional cell
Cell: a = 8.344 Å
Na ×8 at 0.7500 0.2500 0.7500
Na ×4 at 0.0000 0.0000 0.0000; neighbours 6 F at 2.16 Å
As ×4 at 0.0000 0.0000 0.5000; neighbours 6 F at 2.02 Å
F ×24 at 0.2416 0.0000 0.5000; neighbours 1 As at 2.02 Å, 1 Na at 2.16 Å
Volume 145.2 Å³ per formula unit, formation energy -571 kcal/mol

### NiAs2S6O12F12
Space group P2_1/c (No. 14), 66 atoms in the conventional cell
Cell: a = 7.805 Å, b = 8.592 Å, c = 14.982 Å, β = 93.21 °
Ni ×2 at 0.5000 0.0000 0.5000; neighbours 6 O at 2.03–2.04 Å
As ×4 at 0.2412 0.9973 0.8573; neighbours 6 F at 1.72–1.74 Å
S ×4 at 0.7457 0.7623 0.9050; neighbours 2 O at 1.42–1.45 Å
S ×4 at 0.7248 0.2468 0.3818; neighbours 2 O at 1.42–1.45 Å
S ×4 at 0.1987 0.5021 0.8407; neighbours 2 O at 1.43–1.45 Å
O ×4 at 0.1155 0.8317 0.6052; neighbours 1 S at 1.42 Å
O ×4 at 0.4084 0.3216 0.0737; neighbours 1 S at 1.45 Å, 1 Ni at 2.04 Å
O ×4 at 0.0946 0.3139 0.0761; neighbours 1 S at 1.42 Å
O ×4 at 0.5756 0.3299 0.9153; neighbours 1 S at 1.45 Å, 1 Ni at 2.04 Å
O ×4 at 0.6824 0.5383 0.2243; neighbours 1 S at 1.43 Å
O ×4 at 0.7311 0.0203 0.5680; neighbours 1 S at 1.45 Å, 1 Ni at 2.03 Å
F ×4 at 0.2257 0.1798 0.9044; neighbours 1 As at 1.73 Å
F ×4 at 0.9775 0.4949 0.6659; neighbours 1 As at 1.72 Å
F ×4 at 0.7314 0.5806 0.7457; neighbours 1 As at 1.73 Å
F ×4 at 0.5410 0.0012 0.1199; neighbours 1 As at 1.72 Å
F ×4 at 0.2562 0.8142 0.8093; neighbours 1 As at 1.74 Å
F ×4 at 0.2132 0.5864 0.4601; neighbours 1 As at 1.72 Å
Volume 501.6 Å³ per formula unit, formation energy -1287 kcal/mol


## Relaxed crystal structures (±0.03 eV per atom)

### RbAsOF4
Space group P2_1/c (No. 14), 28 atoms in the conventional cell
Cell: a = 5.205 Å, b = 5.854 Å, c = 14.669 Å, β = 109.78 °
Rb ×4 at 0.3378 0.3719 0.8494
As ×4 at 0.9854 0.8837 0.9208
O ×4 at 0.1938 0.1017 0.9953
F ×4 at 0.2004 0.6625 0.9818
F ×4 at 0.7715 0.4146 0.3414
F ×4 at 0.1704 0.6143 0.3412
F ×4 at 0.7717 0.8252 0.3501
Volume 105.1 Å³ per formula unit, formation energy -17.26 eV per formula unit

### As2Te4SO2F12
Space group P2_1/c (No. 14), 84 atoms in the conventional cell
Cell: a = 9.681 Å, b = 18.426 Å, c = 8.595 Å, β = 96.62 °
Te ×4 at 0.3762 0.9308 0.2130
Te ×4 at 0.0994 0.9274 0.1576
Te ×4 at 0.6172 0.2862 0.3090
Te ×4 at 0.1048 0.7833 0.1254
As ×4 at 0.7747 0.4264 0.8184
As ×4 at 0.2896 0.3527 0.6217
S ×4 at 0.2309 0.3677 0.0574
O ×4 at 0.6552 0.8681 0.3192
O ×4 at 0.9024 0.8462 0.4015
F ×4 at 0.7791 0.9289 0.7948
F ×4 at 0.8239 0.7986 0.7918
F ×4 at 0.3997 0.4090 0.5353
F ×4 at 0.4098 0.1563 0.2838
F ×4 at 0.8531 0.0199 0.4669
F ×4 at 0.0666 0.8919 0.7158
F ×4 at 0.8343 0.6382 0.5397
F ×4 at 0.3573 0.2782 0.5361
F ×4 at 0.3844 0.9595 0.6455
F ×4 at 0.3043 0.6294 0.3270
F ×4 at 0.2408 0.6436 0.0477
F ×4 at 0.2095 0.9944 0.8155
Volume 380.7 Å³ per formula unit, formation energy -36.58 eV per formula unit

### Sr5As3O12F
Space group P6_3/m (No. 176), 42 atoms in the conventional cell
Cell: a = 9.949 Å, c = 7.380 Å
Sr ×6 at 0.7604 0.0103 0.7500
Sr ×4 at 0.6667 0.3333 0.9991
As ×6 at 0.0313 0.3998 0.7500
O ×6 at 0.5153 0.8376 0.2500
O ×6 at 0.8749 0.4047 0.2500
O ×12 at 0.2520 0.9085 0.9327
F ×2 at 0.0000 0.0000 0.7500
Volume 316.3 Å³ per formula unit, formation energy -58.63 eV per formula unit
Same arrangement of atoms: Ba5Mn3O12F, Eu5Si3O12F, Pb5As3O12F, Ca5P3O12F

### Sr2Ti2As2OF2
Space group I4/mmm (No. 139), 18 atoms in the conventional cell
Cell: a = 4.027 Å, c = 19.422 Å
Sr ×4 at 0.0000 0.0000 0.3225
Ti ×4 at 0.0000 0.5000 0.0000
As ×4 at 0.5000 0.5000 0.4075
O ×2 at 0.0000 0.0000 0.5000
F ×4 at 0.5000 0.0000 0.2500
Volume 157.5 Å³ per formula unit, formation energy -23.34 eV per formula unit
Same arrangement of atoms: Sr2Ti2Sb2OF2